# Crystal structures (calculated, machine-learned potential, ±0.05 eV per atom)

### La2CrMoO6
Space group I4/m (No. 87), 20 atoms in the conventional cell
Cell: a = 5.536 Å, c = 7.999 Å
La ×4 at 0.5000 0.0000 0.2500; neighbours 12 O at 2.48–3.17 Å
Cr ×2 at 0.5000 0.5000 0.5000; neighbours 6 O at 1.95–1.97 Å
Mo ×2 at 0.5000 0.5000 0.0000; neighbours 6 O at 2.05–2.07 Å
O ×4 at 0.0000 0.0000 0.2435; neighbours 1 Cr at 1.95 Å, 1 Mo at 2.05 Å, 4 La at 2.77 Å
O ×8 at 0.8068 0.6797 0.5000; neighbours 1 Cr at 1.97 Å, 1 Mo at 2.07 Å, 4 La at 2.48–3.17 Å
Volume 122.6 Å³ per formula unit, formation energy -29.18 eV per formula unit

### Sr3LaCr2Mo2O12
Space group P1 (No. 1), 20 atoms in the conventional cell
Cell: a = 5.513 Å, b = 5.545 Å, c = 7.791 Å, α = 90.01 °, β = 90.03 °, γ = 90.12 °
Sr ×1 at 0.9904 0.9974 0.2502; neighbours 12 O at 2.54–3.01 Å
Sr ×1 at 0.5089 0.4995 0.7503; neighbours 12 O at 2.53–3.01 Å
Sr ×1 at 0.0099 0.0054 0.7497; neighbours 12 O at 2.55–3.10 Å
La ×1 at 0.4865 0.4988 0.2497; neighbours 12 O at 2.47–3.08 Å
Cr ×1 at 0.9999 0.4994 0.9997; neighbours 6 O at 1.95–1.97 Å
Cr ×1 at 0.5000 0.0005 0.5005; neighbours 6 O at 1.95–1.97 Å
Mo ×1 at 0.9996 0.4988 0.5023; neighbours 6 O at 1.95–1.99 Å
Mo ×1 at 0.5004 0.0010 0.9974; neighbours 6 O at 1.95–2.00 Å
O ×1 at 0.9900 0.5450 0.7505; neighbours 1 Mo at 1.95 Å, 1 Cr at 1.96 Å, 4 Sr at 2.55–2.99 Å
O ×1 at 0.4937 0.0540 0.2510; neighbours 1 Cr at 1.97 Å, 1 Mo at 2.00 Å, 2 La at 2.47–3.08 Å, 2 Sr at 2.76–2.79 Å
O ×1 at 0.0146 0.4554 0.2493; neighbours 1 Cr at 1.96 Å, 1 Mo at 1.99 Å, 2 Sr at 2.54–3.01 Å, 2 La at 2.61–2.92 Å
O ×1 at 0.5065 0.9563 0.7490; neighbours 1 Mo at 1.95 Å, 1 Cr at 1.95 Å, 4 Sr at 2.53–3.01 Å
O ×1 at 0.2399 0.7603 0.4758; neighbours 1 Cr at 1.96 Å, 1 Mo at 1.97 Å, 3 Sr at 2.59–2.98 Å, 1 La at 2.66 Å
O ×1 at 0.7640 0.2368 0.9839; neighbours 1 Cr at 1.95 Å, 1 Mo at 1.96 Å, 3 Sr at 2.61–2.76 Å, 1 La at 2.96 Å
O ×1 at 0.7290 0.7318 0.4663; neighbours 1 Cr at 1.97 Å, 1 Mo at 1.99 Å, 1 La at 2.51 Å, 3 Sr at 2.66–3.09 Å
O ×1 at 0.2659 0.2686 0.9771; neighbours 1 Cr at 1.96 Å, 1 Mo at 1.98 Å, 3 Sr at 2.56–3.01 Å, 1 La at 2.76 Å
O ×1 at 0.7624 0.2372 0.5159; neighbours 1 Mo at 1.95 Å, 1 Cr at 1.95 Å, 3 Sr at 2.61–2.76 Å, 1 La at 2.95 Å
O ×1 at 0.2393 0.7603 0.0244; neighbours 1 Cr at 1.97 Å, 1 Mo at 1.97 Å, 3 Sr at 2.59–2.98 Å, 1 La at 2.65 Å
O ×1 at 0.2680 0.2652 0.5234; neighbours 1 Cr at 1.96 Å, 1 Mo at 1.98 Å, 3 Sr at 2.56–3.01 Å, 1 La at 2.77 Å
O ×1 at 0.7311 0.7283 0.0334; neighbours 1 Cr at 1.97 Å, 1 Mo at 2.00 Å, 1 La at 2.50 Å, 3 Sr at 2.67–3.10 Å
Volume 238.1 Å³ per formula unit, formation energy -55.93 eV per formula unit

### ZnLaCrMoO6
Space group Pc (No. 7), 20 atoms in the conventional cell
Cell: a = 5.336 Å, b = 5.398 Å, c = 9.448 Å, β = 124.12 °
La ×2 at 0.7521 0.2849 0.7504; neighbours 12 O at 2.34–3.31 Å
Zn ×2 at 0.2532 0.7796 0.7510; neighbours 4 O at 2.03–2.19 Å
Cr ×2 at 0.0000 0.2475 0.5007; neighbours 6 O at 1.93–2.04 Å
Mo ×2 at 0.4976 0.2413 0.9991; neighbours 6 O at 1.94–2.11 Å
O ×2 at 0.3138 0.8201 0.2435; neighbours 1 Cr at 1.97 Å, 1 Mo at 2.06 Å, 1 Zn at 2.19 Å, 2 La at 2.37–3.09 Å
O ×2 at 0.1597 0.0397 0.9540; neighbours 1 Cr at 1.93 Å, 1 Mo at 1.94 Å, 2 La at 2.34–3.31 Å
O ×2 at 0.7454 0.0476 0.5399; neighbours 1 Cr at 1.93 Å, 1 Mo at 1.94 Å, 2 La at 2.35–3.29 Å
O ×2 at 0.2618 0.5621 0.9433; neighbours 1 Mo at 2.03 Å, 1 Cr at 2.04 Å, 1 Zn at 2.14 Å, 2 La at 2.72 Å
O ×2 at 0.8823 0.5618 0.5627; neighbours 1 Cr at 2.01 Å, 1 Mo at 2.08 Å, 1 Zn at 2.12 Å, 2 La at 2.69–2.75 Å
O ×2 at 0.6341 0.2796 0.2555; neighbours 1 Cr at 2.03 Å, 1 Zn at 2.03 Å, 1 Mo at 2.11 Å, 2 La at 2.44–3.12 Å
Volume 112.6 Å³ per formula unit, formation energy -24.01 eV per formula unit

### La3Cr2N6
Space group I4/mmm (No. 139), 22 atoms in the conventional cell
Cell: a = 3.840 Å, c = 19.915 Å
La ×4 at 0.5000 0.5000 0.6790; neighbours 9 N at 2.54–2.73 Å
La ×2 at 0.5000 0.5000 0.5000; neighbours 8 N at 2.58 Å
Cr ×4 at 0.0000 0.0000 0.6011; neighbours 5 N at 1.84–1.94 Å
N ×4 at 0.0000 0.0000 0.6937; neighbours 1 Cr at 1.84 Å, 5 La at 2.54–2.73 Å
N ×8 at 0.5000 0.0000 0.5866; neighbours 2 Cr at 1.94 Å, 4 La at 2.58–2.66 Å
Volume 146.8 Å³ per formula unit, formation energy -11.22 eV per formula unit

### LaCrN3
Space group C2/c (No. 15), 40 atoms in the conventional cell
Cell: a = 10.119 Å, b = 10.162 Å, c = 5.985 Å, β = 106.21 °
La ×4 at 0.0000 0.3396 0.2500; neighbours 8 N at 2.52–2.79 Å
La ×4 at 0.0000 0.0964 0.7500; neighbours 8 N at 2.42–3.41 Å
Cr ×8 at 0.2149 0.5878 0.2581; neighbours 4 N at 1.64–1.88 Å
N ×8 at 0.1135 0.1154 0.1613; neighbours 1 Cr at 1.69 Å, 3 La at 2.42–2.67 Å
N ×8 at 0.8643 0.7252 0.3436; neighbours 1 Cr at 1.64 Å, 2 La at 2.43–2.52 Å
N ×8 at 0.8398 0.4755 0.4861; neighbours 2 Cr at 1.81–1.88 Å, 3 La at 2.69–3.41 Å
Volume 73.9 Å³ per formula unit, formation energy -3.58 eV per formula unit

### NaLaCrZrO6
Space group P1 (No. 1), 10 atoms in the conventional cell
Cell: a = 5.507 Å, b = 5.508 Å, c = 5.534 Å, α = 90.02 °, β = 119.70 °, γ = 119.74 °
Na ×1 at 0.5054 0.2498 0.7574; neighbours 10 O at 2.40–3.03 Å
La ×1 at 0.4981 0.7506 0.2418; neighbours 12 O at 2.38–3.15 Å
Zr ×1 at 0.9976 0.4986 0.4972; neighbours 6 O at 2.05–2.08 Å
Cr ×1 at 0.0024 0.0005 0.9987; neighbours 6 O at 1.87–1.96 Å
O ×1 at 0.9218 0.7129 0.1900; neighbours 1 Cr at 1.90 Å, 1 Zr at 2.06 Å, 1 Na at 2.50 Å, 2 La at 2.59–2.94 Å
O ×1 at 0.0763 0.2927 0.8158; neighbours 1 Cr at 1.88 Å, 1 Zr at 2.08 Å, 2 La at 2.46–3.11 Å, 2 Na at 2.66–2.88 Å
O ×1 at 0.4842 0.2405 0.3130; neighbours 1 Cr at 1.94 Å, 1 Zr at 2.05 Å, 1 Na at 2.40 Å, 2 La at 2.77–2.81 Å
O ×1 at 0.5143 0.7584 0.6802; neighbours 1 Cr at 1.96 Å, 1 Zr at 2.07 Å, 2 La at 2.38–3.15 Å, 2 Na at 2.77–2.81 Å
O ×1 at 0.9217 0.1875 0.2122; neighbours 1 Cr at 1.90 Å, 1 Zr at 2.06 Å, 2 La at 2.46–3.07 Å, 2 Na at 2.60–2.97 Å
O ×1 at 0.0782 0.8086 0.7938; neighbours 1 Cr at 1.87 Å, 1 Zr at 2.08 Å, 2 Na at 2.51–3.03 Å, 2 La at 2.58–2.99 Å
Volume 119.7 Å³ per formula unit, formation energy -29.74 eV per formula unit